# Crystal structures (computed, ±4 kJ/mol per atom)

### K2LiBaCoN6O12
Space group P1 (No. 1), 23 atoms in the conventional cell
Cell: a = 7.079 Å, b = 7.325 Å, c = 7.334 Å, α = 70.34 °, β = 68.42 °, γ = 66.38 °
K ×1 at 0.7809 0.8379 0.6293; neighbours 8 O at 2.69–3.23 Å
K ×1 at 0.1985 0.2488 0.3048; neighbours 8 O at 2.76–3.35 Å
Ba ×1 at 0.4938 0.4867 0.5337; neighbours 12 O at 2.74–3.56 Å
Li ×1 at 0.6362 0.5376 0.0451; neighbours 4 O at 1.93–1.99 Å
Co ×1 at 0.9852 0.0073 0.0174; neighbours 6 N at 1.95–2.21 Å
N ×1 at 0.1906 0.8233 0.8045; neighbours 2 O at 1.25 Å, 1 Co at 2.13 Å
N ×1 at 0.8003 0.1643 0.2231; neighbours 2 O at 1.27–1.29 Å, 1 Co at 1.95 Å
N ×1 at 0.1948 0.2003 0.8514; neighbours 2 O at 1.25 Å, 1 Co at 2.21 Å
N ×1 at 0.8028 0.7990 0.1419; neighbours 2 O at 1.25 Å, 1 Co at 2.15 Å
N ×1 at 0.8102 0.2140 0.8209; neighbours 2 O at 1.25–1.27 Å, 1 Co at 2.06 Å
N ×1 at 0.2065 0.7980 0.1981; neighbours 2 O at 1.24–1.27 Å, 1 Co at 2.19 Å
O ×1 at 0.6168 0.1517 0.3327; neighbours 1 N at 1.27 Å, 2 K at 2.78–2.82 Å, 1 Ba at 2.95 Å
O ×1 at 0.8240 0.3366 0.2043; neighbours 1 N at 1.29 Å, 1 Li at 1.93 Å, 1 K at 2.78 Å, 1 Ba at 2.84 Å
O ×1 at 0.1273 0.7043 0.7708; neighbours 1 N at 1.25 Å, 1 K at 2.70 Å, 1 Ba at 2.74 Å
O ×1 at 0.3837 0.8119 0.7206; neighbours 1 N at 1.26 Å, 1 K at 2.71 Å, 1 Ba at 2.84 Å
O ×1 at 0.8284 0.1714 0.6627; neighbours 1 N at 1.25 Å, 2 K at 2.69–3.03 Å, 1 Ba at 2.76 Å
O ×1 at 0.7995 0.6921 0.3167; neighbours 1 N at 1.26 Å, 2 K at 2.78–3.35 Å, 1 Ba at 2.82 Å
O ×1 at 0.3237 0.6174 0.1801; neighbours 1 N at 1.27 Å, 1 Li at 1.99 Å, 1 K at 2.93 Å, 1 Ba at 2.97 Å
O ×1 at 0.2136 0.8513 0.3387; neighbours 1 N at 1.24 Å, 2 K at 2.80–3.04 Å, 1 Ba at 2.90 Å
O ×1 at 0.6956 0.7758 0.0532; neighbours 1 N at 1.25 Å, 1 Li at 1.97 Å, 1 K at 2.85 Å, 1 Ba at 3.56 Å
O ×1 at 0.1930 0.2878 0.6715; neighbours 1 N at 1.26 Å, 1 Ba at 2.76 Å, 1 K at 2.78 Å
O ×1 at 0.3308 0.2179 0.9093; neighbours 1 N at 1.25 Å, 1 K at 2.76 Å, 1 Ba at 2.94 Å
O ×1 at 0.7047 0.3987 0.8315; neighbours 1 N at 1.27 Å, 1 Li at 1.96 Å, 1 Ba at 2.85 Å, 1 K at 3.23 Å
Volume 316.0 Å³ per formula unit, formation energy -2040 kJ/mol

### Li2V2U3O15
Space group I4_1/amd (No. 141), 88 atoms in the conventional cell, origin choice 2
Cell: a = 7.344 Å, c = 24.475 Å
Li ×8 at 0.0000 0.2500 0.2154; neighbours 5 O at 1.87–2.44 Å
U ×8 at 0.5000 0.7500 0.2892; neighbours 7 O at 1.80–2.50 Å
U ×4 at 0.0000 0.2500 0.3750; neighbours 6 O at 1.80–2.28 Å
V ×8 at 0.5000 0.7500 0.1564; neighbours 4 O at 1.71 Å
O ×16 at 0.1766 0.7500 0.2979; neighbours 1 V at 1.71 Å, 2 U at 2.39–2.50 Å
O ×16 at 0.7544 0.2500 0.9632; neighbours 1 U at 1.80 Å, 1 Li at 1.87 Å
O ×8 at 0.5000 0.2500 0.0514; neighbours 1 U at 1.80 Å, 1 Li at 2.10 Å
O ×16 at 0.3096 0.2500 0.3665; neighbours 1 V at 1.71 Å, 1 U at 2.28 Å, 1 Li at 2.44 Å
O ×4 at 0.0000 0.7500 0.1250; neighbours 2 U at 2.10 Å
Volume 330.0 Å³ per formula unit, formation energy -6125 kJ/mol

### BaTmO3
Space group Pm-3m (No. 221), 5 atoms in the conventional cell
Cell: a = 4.265 Å
Ba ×1 at 0.0000 0.0000 0.0000; neighbours 12 O at 3.02 Å
Tm ×1 at 0.5000 0.5000 0.5000; neighbours 6 O at 2.13 Å
O ×3 at 0.5000 0.5000 0.0000; neighbours 2 Tm at 2.13 Å, 4 Ba at 3.02 Å
Volume 77.6 Å³ per formula unit, formation energy -1478 kJ/mol

### K9Ni2O7
Space group P2_13 (No. 198), 72 atoms in the conventional cell
Cell: a = 10.800 Å
O ×4 at 0.7010 0.7990 0.2010; neighbours 1 Ni at 1.92 Å, 6 K at 2.60–2.95 Å
O ×12 at 0.4186 0.0563 0.6840; neighbours 1 Ni at 1.84 Å, 7 K at 2.66–3.39 Å
O ×12 at 0.0655 0.1599 0.5931; neighbours 1 Ni at 1.89 Å, 7 K at 2.62–2.99 Å
K ×12 at 0.5033 0.7883 0.3377; neighbours 5 O at 2.60–2.80 Å
K ×12 at 0.9598 0.7170 0.1673; neighbours 6 O at 2.77–3.39 Å
K ×4 at 0.9052 0.9052 0.9052; neighbours 3 O at 2.67 Å
K ×4 at 0.5665 0.5665 0.5665; neighbours 6 O at 2.70–2.99 Å
K ×4 at 0.7318 0.7318 0.7318; neighbours 6 O at 2.66–2.99 Å
Ni ×4 at 0.9259 0.5741 0.4259; neighbours 3 O at 1.84 Å
Ni ×4 at 0.5982 0.9018 0.0982; neighbours 4 O at 1.89–1.92 Å
Volume 314.9 Å³ per formula unit, formation energy -2302 kJ/mol